# Crystal structures (computed, machine-learned potential, ±3 kJ/mol per atom)

Ag3BiBr6
Space group Fm-3m (No. 225), 40 atoms in the conventional cell
Cell: a = 10.945 Å
Ag ×8 at 0.2500 0.2500 0.7500
Ag ×4 at 0.0000 0.0000 0.5000
Bi ×4 at 0.0000 0.0000 0.0000
Br ×24 at 0.0000 0.0000 0.7458
Volume 327.8 Å³ per formula unit, formation energy -175 kJ/mol

AgCaBiO5
Space group Pbca (No. 61), 64 atoms in the conventional cell
Cell: a = 5.520 Å, b = 16.015 Å, c = 9.727 Å
Ca ×8 at 0.7366 0.4742 0.8723
Ag ×8 at 0.0588 0.6336 0.8396
Bi ×8 at 0.1349 0.1965 0.3605
O ×8 at 0.6622 0.7221 0.7969
O ×8 at 0.0989 0.0863 0.4846
O ×8 at 0.4416 0.1250 0.2866
O ×8 at 0.9234 0.5522 0.7083
O ×8 at 0.1954 0.7889 0.4774
Volume 107.5 Å³ per formula unit, formation energy -841 kJ/mol

AgBiSCl2
Space group Cmcm (No. 63), 20 atoms in the conventional cell
Cell: a = 3.967 Å, b = 13.623 Å, c = 8.721 Å
Ag ×4 at 0.0000 0.5000 0.0000
Bi ×4 at 0.5000 0.2895 0.2500
S ×4 at 0.0000 0.4177 0.2500
Cl ×8 at 0.0000 0.1560 0.0603
Volume 117.8 Å³ per formula unit, formation energy -324 kJ/mol